Polymorphs of Mg14FeCu (calculated, ±7 meV/atom)

A) Amm2, 332.4 Å³ per formula unit, energy above the lowest 0 meV/atom
   Mg: 8 to 12 Mg at 2.99–3.30 Å, 0 to 2 Cu at 2.84–3.31 Å, 0 to 2 Fe at 2.83–3.27 Å
   Fe: 10 Mg at 2.83–3.27 Å, 2 Cu at 3.15 Å
   Cu: 10 Mg at 2.84–3.31 Å, 2 Fe at 3.15 Å

B) P-6m2, 330.2 Å³ per formula unit, energy above the lowest 2 meV/atom
   Mg: 10 to 12 Mg at 2.98–3.23 Å, 0 to 2 Fe at 3.01–3.11 Å, 0 to 2 Cu at 3.01–3.11 Å
   Fe: 12 Mg at 3.01–3.11 Å
   Cu: 12 Mg at 3.01–3.11 Å

Polymorphs of Mg14FeHfO16 (±20 kJ/mol)

A) Pmmm, 305.8 Å³ per formula unit, relative energy 0.0 kJ/mol; a = 4.229 Å, b = 8.499 Å, c = 8.508 Å
   Hf: 6 O at 2.04–2.20 Å
   Mg: 6 O at 1.99–2.26 Å
   Fe: 6 O at 2.11–2.25 Å
   O: 4 to 6 Mg at 1.99–2.26 Å, 0 to 2 Fe at 2.11–2.25 Å, 0 to 2 Hf at 2.04–2.20 Å
B) P4/mmm, 305.2 Å³ per formula unit, relative energy 17.9 kJ/mol; a = 8.500 Å, c = 4.225 Å
   Hf: 6 O at 2.11–2.14 Å
   Mg: 6 O at 2.00–2.21 Å
   Fe: 6 O at 2.11–2.25 Å
   O: 4 to 6 Mg at 2.00–2.21 Å, 0 to 2 Fe at 2.11–2.25 Å, 0 to 2 Hf at 2.11–2.14 Å

Polymorphs of Mg14FeNi (±10 kJ/mol)

a) P-6m2, 325.5 Å³ per formula unit, relative energy 18.8 kJ/mol; a = 6.186 Å, c = 9.821 Å
   Mg: 10 to 12 Mg at 2.94–3.24 Å, 0 to 2 Fe at 3.02–3.09 Å, 0 to 2 Ni at 2.95–3.09 Å
   Fe: 12 Mg at 3.02–3.09 Å
   Ni: 12 Mg at 2.95–3.09 Å

b) Pm, 330.5 Å³ per formula unit, relative energy 0.0 kJ/mol; a = 6.185 Å, b = 9.823 Å, c = 6.238 Å, β = 119.3 °
   Mg: 8 to 12 Mg at 2.92–3.44 Å, 0 to 1 Ni at 2.72–2.93 Å, 0 to 2 Fe at 2.74–3.40 Å
   Fe: 1 Ni at 2.52 Å, 10 Mg at 2.74–3.40 Å
   Ni: 1 Fe at 2.52 Å, 8 Mg at 2.72–2.93 Å

Polymorphs of Mg14FeSi (±7 meV/atom)

1) Pm, 337.6 Å³ per formula unit, relative energy 0 meV/atom; a = 6.199 Å, b = 9.948 Å, c = 6.230 Å, β = 118.5 °
   Mg: 8 to 12 Mg at 2.92–3.41 Å, 0 to 1 Si at 2.83–3.02 Å, 0 to 2 Fe at 2.78–3.33 Å
   Fe: 1 Si at 2.46 Å, 10 Mg at 2.78–3.33 Å
   Si: 1 Fe at 2.46 Å, 8 Mg at 2.83–3.02 Å

2) P-6m2, 332.0 Å³ per formula unit, relative energy 3 meV/atom; a = 6.217 Å, c = 9.918 Å
   Mg: 10 to 12 Mg at 3.00–3.21 Å, 0 to 2 Fe at 3.02–3.11 Å, 0 to 2 Si at 3.04–3.11 Å
   Fe: 12 Mg at 3.02–3.11 Å
   Si: 12 Mg at 3.04–3.11 Å

Polymorphs of Mg14FeSn

a) Amm2, 345.6 Å³ per formula unit, energy above the lowest 4 meV/atom; a = 10.150 Å, b = 6.278 Å, c = 10.847 Å
   Mg: 8 to 12 Mg at 3.06–3.23 Å, 0 to 2 Sn at 3.04–3.19 Å, 0 to 2 Fe at 3.00–3.18 Å
   Fe: 10 Mg at 3.00–3.18 Å, 2 Sn at 3.14 Å
   Sn: 10 Mg at 3.04–3.19 Å, 2 Fe at 3.14 Å
b) P-6m2, 343.8 Å³ per formula unit, energy above the lowest 0 meV/atom; a = 6.273 Å, c = 10.090 Å
   Mg: 10 to 12 Mg at 3.05–3.21 Å, 0 to 2 Fe at 3.01–3.14 Å, 0 to 2 Sn at 3.14–3.15 Å
   Fe: 12 Mg at 3.01–3.14 Å
   Sn: 12 Mg at 3.14–3.15 Å

Polymorphs of Mg14FeTiO16 (±5 kcal/mol)

a) P4/mmm, 299.1 Å³ per formula unit, relative energy 0.0 kcal/mol; a = 8.441 Å, c = 4.197 Å
   Mg: 6 O at 2.06–2.14 Å
   Ti: 6 O at 2.10–2.16 Å
   Fe: 6 O at 2.10–2.15 Å
   O: 4 to 6 Mg at 2.06–2.14 Å, 0 to 2 Fe at 2.10–2.15 Å, 0 to 2 Ti at 2.10–2.16 Å

b) Pmmm, 299.0 Å³ per formula unit, relative energy 0.2 kcal/mol; a = 4.205 Å, b = 8.425 Å, c = 8.440 Å
   Mg: 6 O at 2.05–2.13 Å
   Ti: 6 O at 2.10–2.17 Å
   Fe: 6 O at 2.10–2.16 Å
   O: 4 to 6 Mg at 2.05–2.13 Å, 0 to 2 Fe at 2.10–2.16 Å, 0 to 2 Ti at 2.10–2.17 Å